BaSrTbCeO6 polymorphs (computed, ±1.5 kcal/mol)

A) P-1, 156.9 Å³ per formula unit, relative energy 0.0 kcal/mol; a = 6.038 Å, b = 6.074 Å, c = 8.558 Å, α = 89.9 °, β = 89.9 °, γ = 89.8 °
   Ba: 10 O at 2.67–3.43 Å
   Sr: 8 O at 2.53–3.09 Å
   Tb: 6 O at 2.15–2.18 Å
   Ce: 6 O at 2.22–2.25 Å
   O: 1 Tb at 2.15–2.18 Å, 1 Ce at 2.22–2.25 Å, 1 to 2 Sr at 2.53–3.09 Å, 1 to 2 Ba at 2.67–3.43 Å

B) P222, 157.7 Å³ per formula unit, relative energy 1.8 kcal/mol; a = 8.534 Å, b = 8.591 Å, c = 8.604 Å
   Ba: 12 O at 2.70–3.56 Å
   Sr: 8 to 12 O at 2.50–3.36 Å
   Tb: 6 O at 2.14–2.17 Å
   Ce: 6 O at 2.21–2.24 Å
   O: 1 Tb at 2.14–2.17 Å, 1 Ce at 2.21–2.24 Å, 1 to 2 Sr at 2.50–3.36 Å, 1 to 3 Ba at 2.70–3.56 Å

C) F-43m, 162.3 Å³ per formula unit, relative energy 16.9 kcal/mol; a = 8.659 Å
   Ba: 12 O at 3.06 Å
   Sr: 12 O at 3.06 Å
   Tb: 6 O at 2.13 Å
   Ce: 6 O at 2.20 Å
   O: 1 Tb at 2.13 Å, 1 Ce at 2.20 Å, 2 Ba at 3.06 Å, 2 Sr at 3.06 Å


TbCeO4 polymorphs (±4 kJ/mol)

1) I4_1/amd, 74.6 Å³ per formula unit, relative energy 0.9 kJ/mol
   Tb: 8 O at 2.28 Å
   Ce: 8 O at 2.32 Å
   O: 2 Tb at 2.28 Å, 2 Ce at 2.32 Å
2) Fd-3m, 74.6 Å³ per formula unit, relative energy 0.6 kJ/mol
   Tb: 8 O at 2.27–2.30 Å
   Ce: 8 O at 2.30–2.33 Å
   O: 2 Tb at 2.27 Å, 2 Ce at 2.33 Å
   O: 4 Ce at 2.30 Å
   O: 4 Tb at 2.30 Å
3) Pmmn, 74.6 Å³ per formula unit, relative energy 0.0 kJ/mol
   Tb: 8 O at 2.25–2.28 Å
   Ce: 8 O at 2.31–2.34 Å
   O: 3 Tb at 2.25–2.28 Å, 1 Ce at 2.32 Å
   O: 1 Tb at 2.27 Å, 3 Ce at 2.31–2.34 Å
4) P4/mmm, 74.6 Å³ per formula unit, relative energy 1.6 kJ/mol
   Tb: 8 O at 2.28 Å
   Ce: 8 O at 2.32 Å
   O: 2 Tb at 2.28 Å, 2 Ce at 2.32 Å


Ba2TbCeO6 polymorphs (±7 meV/atom)

1) Fm-3m, 164.7 Å³ per formula unit, relative energy 14 meV/atom
   Ba: 12 O at 3.08 Å
   Tb: 6 O at 2.14 Å
   Ce: 6 O at 2.21 Å
   O: 1 Tb at 2.14 Å, 1 Ce at 2.21 Å, 4 Ba at 3.08 Å

2) Pn-3, 163.2 Å³ per formula unit, relative energy 0 meV/atom
   Ba: 12 O at 3.06 Å
   Ba: 12 O at 2.76–3.38 Å
   Tb: 6 O at 2.15 Å
   Ce: 6 O at 2.23 Å
   O: 1 Tb at 2.15 Å, 1 Ce at 2.23 Å, 4 Ba at 2.76–3.38 Å


Tb–Cl compounds (±0.7 kcal/mol per atom of the compound)

| compound | Cl per Tb | formation energy per Tb (kcal/mol) | formation energy per Cl (kcal/mol) |
| --- | --- | --- | --- |
| Tb2Cl3 | 1.50 | -121 | -81 |
| TbCl3 | 3.00 | -242 | -81 |

2 Tb2Cl3 + 3 Cl2 → 4 TbCl3: -483 ± 7 kcal/mol, or -81 per Cl


Lowest-energy products of mixtures of solids, 0 K

TbCl3 + AgCl: no products of lower energy found
ThSe2 + Pb: no products of lower energy found
NdF3 + ScF3: no products of lower energy found
ScF3 + SbF3: no products of lower energy found
UTe3 + 3 NiTe -> Ni3Te4 + UTe2   -0.20 ± 0.3 eV
Sb2O5 + 2 Dy2O3 -> Dy3SbO7 + DySbO4   -3.20 ± 0.3 eV
TbF3 + PrF3: no products of lower energy found
Hg2Br2 + NaBr: no products of lower energy found


Coordination of Tb by Cl alone, 45 crystal sites

| neighbours | share |
| --- | --- |
| 3 | 4% |
| 5 | 11% |
| 6 | 58% |
| 7 | 20% |
| 8 | 4% |
| 9 | 2% |


Lowest-energy products of mixtures of solids, 0 K

TbCl3 + PmCl3: no products of lower energy found

Al2Se3 + Rb2Se: no products of lower energy found

NiTe + PtTe2: no products of lower energy found

4 SiSe2 + 4 Na2Se ⟶ Na2Si2Se5 + Na6Si2Se7
Formation energies (kJ/mol): SiSe2 -151.4; Na2Se -367.1; Na2Si2Se5 -752.9; Na6Si2Se7 -1592.3.
ΔE = 1×(-752.9) + 1×(-1592.3) − 4×(-151.4) − 4×(-367.1) ≈ -271 ± 70 kJ/mol

La2O3 + ZnO: no products of lower energy found

Si3N4 + ScN: no products of lower energy found

ReS2 + Ga2S3: no products of lower energy found

2 GeF2 + 3 CsF ⟶ Ge + Cs3GeF7
Formation energies (kJ/mol): GeF2 -626.4; CsF -555.3; Ge 0.0; Cs3GeF7 -3200.1.
ΔE = 1×(0.0) + 1×(-3200.1) − 2×(-626.4) − 3×(-555.3) ≈ -281 ± 20 kJ/mol


Bond lengths by coordination number

{"bond": "Tb(III)–Cl", "neighbours": "6", "average length, median (Å)": "2.62", "average length, middle 80% (Å)": "2.61–2.64", "crystals": "19", "example": "Cs2NaTbCl6"}
{"bond": "Tb(III)–Cl", "neighbours": "7", "average length, median (Å)": "2.72", "average length, middle 80% (Å)": "2.69–2.74", "crystals": "6", "example": "RbTb2Cl7"}